# Relaxed crystal structure (computed, machine-learned potential, ±0.03 eV per atom)

### LiV2Si2O8
Space group Pc (No. 7), 26 atoms in the conventional cell
Cell: a = 6.218 Å, b = 4.760 Å, c = 8.851 Å, β = 90.40 °
Li ×2 at 0.9995 0.2704 0.3346; neighbours 4 O at 1.92–2.05 Å
V ×2 at 0.7356 0.2400 0.0007; neighbours 6 O at 1.75–2.15 Å
V ×2 at 0.2521 0.2459 0.0013; neighbours 6 O at 1.87–2.16 Å
Si ×2 at 0.0075 0.7705 0.1788; neighbours 4 O at 1.59–1.65 Å
Si ×2 at 0.4978 0.2762 0.3221; neighbours 4 O at 1.61–1.65 Å
O ×2 at 0.8017 0.9410 0.1064; neighbours 1 Si at 1.64 Å, 1 V at 1.75 Å
O ×2 at 0.2177 0.9251 0.1215; neighbours 1 Si at 1.59 Å, 1 V at 1.87 Å
O ×2 at 0.9923 0.4444 0.1225; neighbours 1 Si at 1.63 Å, 1 Li at 2.05 Å, 2 V at 2.15 Å
O ×2 at 0.5067 0.3297 0.1383; neighbours 1 Si at 1.65 Å, 2 V at 1.93–2.03 Å
O ×2 at 0.9904 0.8450 0.3604; neighbours 1 Si at 1.65 Å, 1 Li at 2.04 Å, 2 V at 2.06–2.09 Å
O ×2 at 0.5065 0.9502 0.3853; neighbours 1 Si at 1.65 Å, 2 V at 1.97–2.11 Å
O ×2 at 0.2792 0.4227 0.3767; neighbours 1 Si at 1.61 Å, 1 Li at 1.92 Å, 1 V at 1.93 Å
O ×2 at 0.7132 0.4331 0.3876; neighbours 1 Si at 1.64 Å, 1 V at 1.86 Å, 1 Li at 2.00 Å
Volume 131.0 Å³ per formula unit, formation energy -35.76 eV per formula unit